# Crystal structures (calculated, machine-learned potential, ±1.2 kcal/mol per atom)

### MnH6O3F3
Space group P2_1/c (No. 14), 52 atoms in the conventional cell
Cell: a = 8.330 Å, b = 9.480 Å, c = 6.293 Å, β = 97.00 °
Mn ×2 at 0.5000 0.5000 0.5000
Mn ×2 at 0.0000 0.5000 0.0000
H ×4 at 0.5549 0.2237 0.6569
H ×4 at 0.7101 0.3140 0.7087
H ×4 at 0.1244 0.4112 0.3975
H ×4 at 0.9860 0.3031 0.3220
H ×4 at 0.2435 0.4288 0.7947
H ×4 at 0.3031 0.4239 0.0440
O ×4 at 0.6150 0.3018 0.6050
O ×4 at 0.0255 0.3977 0.2996
O ×4 at 0.2084 0.4131 0.9362
F ×4 at 0.2991 0.4377 0.5576
F ×4 at 0.5410 0.5727 0.7743
F ×4 at 0.8926 0.3520 0.8676
Volume 123.3 Å³ per formula unit, formation energy -490 kcal/mol

### KCr2S4
Space group P-6m2 (No. 187), 7 atoms in the conventional cell
Cell: a = 3.572 Å, c = 12.045 Å
K ×1 at 0.6667 0.3333 0.5000
Cr ×2 at 0.0000 0.0000 0.2041
S ×2 at 0.6667 0.3333 0.1066
S ×2 at 0.3333 0.6667 0.3116
Volume 133.1 Å³ per formula unit, formation energy -148 kcal/mol

### MoW3Te2Se4S2
Space group P3m1 (No. 156), 12 atoms in the conventional cell
Cell: a = 3.298 Å, c = 35.147 Å
Te ×1 at 0.3333 0.6667 0.7118
Te ×1 at 0.3333 0.6667 0.6041
Mo ×1 at 0.6667 0.3333 0.2798
W ×1 at 0.3333 0.6667 0.1020
W ×1 at 0.3333 0.6667 0.4632
W ×1 at 0.6667 0.3333 0.6580
Se ×1 at 0.3333 0.6667 0.3269
Se ×1 at 0.6667 0.3333 0.4158
Se ×1 at 0.6667 0.3333 0.5106
Se ×1 at 0.3333 0.6667 0.2326
S ×1 at 0.6667 0.3333 0.0587
S ×1 at 0.6667 0.3333 0.1453
Volume 331.0 Å³ per formula unit, formation energy -150 kcal/mol


### LaCu2Si2
Space group I4/mmm (No. 139), 10 atoms in the conventional cell
Cell: a = 4.136 Å, c = 9.892 Å
La ×2 at 0.5000 0.5000 0.5000; neighbours 10 Si at 3.16–3.74 Å, 8 Cu at 3.22 Å, 4 La at 4.14 Å
Cu ×4 at 0.0000 0.5000 0.7500; neighbours 4 Si at 2.42 Å, 4 Cu at 2.92 Å, 4 La at 3.22 Å
Si ×4 at 0.0000 0.0000 0.6222; neighbours 1 Si at 2.42 Å, 4 Cu at 2.42 Å, 5 La at 3.16–3.74 Å
Volume 84.6 Å³ per formula unit, formation energy -70 kcal/mol

---

### MgAl2Sb2
Space group P-3m1 (No. 164), 5 atoms in the conventional cell
Cell: a = 4.868 Å, c = 5.781 Å
Mg ×1 at 0.0000 0.0000 0.5000; neighbours 6 Sb at 3.16 Å, 6 Al at 3.20 Å
Al ×2 at 0.6667 0.3333 0.7646; neighbours 5 Sb at 2.80–2.98 Å, 3 Mg at 3.20 Å
Sb ×2 at 0.6667 0.3333 0.2498; neighbours 5 Al at 2.80–2.98 Å, 3 Mg at 3.16 Å
Volume 118.7 Å³ per formula unit, formation energy -7 kcal/mol

---

### Pr3Pt4Ge13
Space group Cc (No. 9), 80 atoms in the conventional cell
Cell: a = 12.801 Å, b = 12.777 Å, c = 9.095 Å, β = 90.40 °
Pr ×4 at 0.4982 0.5002 0.4919; neighbours 12 Ge at 3.03–3.53 Å, 4 Pt at 3.13–3.22 Å, 2 Pr at 4.55 Å
Pr ×4 at 0.1259 0.6274 0.7480; neighbours 12 Ge at 3.03–3.49 Å, 4 Pt at 3.16–3.24 Å, 2 Pr at 4.51–4.54 Å
Pr ×4 at 0.8768 0.6217 0.2466; neighbours 12 Ge at 3.02–3.52 Å, 4 Pt at 3.17–3.24 Å, 2 Pr at 4.51–4.54 Å
Ge ×4 at 0.7472 0.2548 0.2479; neighbours 5 Ge at 2.49–2.73 Å
Ge ×4 at 0.6580 0.4872 0.7428; neighbours 2 Pt at 2.55–2.59 Å, 2 Ge at 2.74 Å, 3 Pr at 3.06–3.13 Å
Ge ×4 at 0.0008 0.1597 0.2454; neighbours 2 Pt at 2.54 Å, 2 Ge at 2.66–2.75 Å, 3 Pr at 3.03–3.16 Å
Ge ×4 at 0.0954 0.5932 0.3828; neighbours 2 Pt at 2.56 Å, 2 Ge at 2.78–2.81 Å, 3 Pr at 3.07–3.37 Å
Ge ×4 at 0.6960 0.6923 0.4888; neighbours 2 Ge at 2.53–2.63 Å, 2 Pt at 2.55–2.60 Å, 3 Pr at 3.30–3.53 Å
Ge ×4 at 0.8330 0.1686 0.9011; neighbours 2 Pt at 2.54–2.55 Å, 2 Ge at 2.63–2.75 Å, 3 Pr at 3.03–3.13 Å
Ge ×4 at 0.8786 0.6237 0.8591; neighbours 2 Ge at 2.50–2.63 Å, 2 Pt at 2.56–2.58 Å, 3 Pr at 3.30–3.52 Å
Ge ×4 at 0.8365 0.1666 0.5986; neighbours 2 Pt at 2.53–2.57 Å, 2 Ge at 2.70–2.75 Å, 3 Pr at 3.06–3.13 Å
Ge ×4 at 0.0539 0.1748 0.7465; neighbours 2 Pt at 2.56 Å, 2 Ge at 2.63–2.74 Å, 3 Pr at 3.24–3.45 Å
Ge ×4 at 0.1899 0.1902 0.0264; neighbours 2 Pt at 2.55–2.57 Å, 2 Ge at 2.70–2.73 Å, 3 Pr at 3.19–3.47 Å
Ge ×4 at 0.0756 0.5741 0.0759; neighbours 2 Pt at 2.53–2.58 Å, 3 Ge at 2.78–2.81 Å, 3 Pr at 3.05–3.13 Å
Ge ×4 at 0.3130 0.5714 0.2463; neighbours 2 Ge at 2.49–2.66 Å, 2 Pt at 2.55–2.58 Å, 3 Pr at 3.37–3.49 Å
Ge ×4 at 0.9202 0.5789 0.5834; neighbours 2 Pt at 2.54 Å, 2 Ge at 2.63–2.79 Å, 3 Pr at 3.02–3.16 Å
Pt ×4 at 0.0010 0.7499 0.4964; neighbours 6 Ge at 2.54–2.56 Å, 3 Pr at 3.19–3.21 Å
Pt ×4 at 0.0022 0.2516 0.4947; neighbours 6 Ge at 2.53–2.60 Å, 3 Pr at 3.16–3.24 Å
Pt ×4 at 0.2537 0.5010 0.4981; neighbours 6 Ge at 2.53–2.58 Å, 3 Pr at 3.13–3.24 Å
Pt ×4 at 0.7501 0.5001 0.9912; neighbours 6 Ge at 2.54–2.59 Å, 3 Pr at 3.17–3.22 Å
Volume 371.9 Å³ per formula unit, formation energy -269 kcal/mol

---

### Mg14ZnAl
Space group Amm2 (No. 38), 32 atoms in the conventional cell
Cell: a = 10.137 Å, b = 6.312 Å, c = 10.820 Å
Mg ×2 at 0.0000 0.5000 0.6650; neighbours 12 Mg at 3.11–3.22 Å
Mg ×2 at 0.0000 0.0000 0.6652; neighbours 12 Mg at 3.11–3.21 Å
Mg ×4 at 0.5000 0.2499 0.9119; neighbours 8 Mg at 3.05–3.16 Å, 2 Zn at 3.06–3.21 Å, 2 Al at 3.08–3.19 Å
Mg ×4 at 0.0000 0.2499 0.9174; neighbours 12 Mg at 3.11–3.23 Å
Mg ×8 at 0.2629 0.2516 0.0859; neighbours 1 Zn at 3.01 Å, 1 Al at 3.01 Å, 10 Mg at 3.05–3.23 Å
Mg ×4 at 0.2527 0.5000 0.8327; neighbours 1 Al at 3.08 Å, 11 Mg at 3.08–3.16 Å
Mg ×4 at 0.2537 0.0000 0.8325; neighbours 1 Zn at 3.05 Å, 11 Mg at 3.08–3.17 Å
Al ×2 at 0.5000 0.5000 0.6678; neighbours 10 Mg at 3.01–3.19 Å
Zn ×2 at 0.5000 0.0000 0.6698; neighbours 10 Mg at 3.01–3.21 Å
Volume 346.1 Å³ per formula unit, formation energy 4 kcal/mol